Crystal structure (calculated, machine-learned potential, ±0.9 kcal/mol per atom)

PuTe
Space group Pm-3m (No. 221), 2 atoms in the conventional cell
Cell: a = 3.778 Å
Pu ×1 at 0.0000 0.0000 0.0000; neighbours 8 Te at 3.27 Å, 6 Pu at 3.78 Å
Te ×1 at 0.5000 0.5000 0.5000; neighbours 8 Pu at 3.27 Å
Volume 53.9 Å³ per formula unit, formation energy -64 kcal/mol
Same arrangement of atoms: CeAl, DyAu, ScNi, EuPb

---

Crystal structure (±0.04 eV/atom)

### PuTe
Space group Fm-3m (No. 225), 8 atoms in the conventional cell
Cell: a = 6.225 Å
Pu ×4 at 0.0000 0.5000 0.0000; neighbours 6 Te at 3.11 Å, 12 Pu at 4.40 Å
Te ×4 at 0.0000 0.0000 0.0000; neighbours 6 Pu at 3.11 Å
Volume 60.3 Å³ per formula unit, formation energy −1.445 eV/atom
Same arrangement of atoms: LaAs, PrAs, DyAs, NpC